Crystal structures (computed, machine-learned potential, ±4 kJ/mol per atom)

### TeI4
Space group Pmn2_1 (No. 31), 40 atoms in the conventional cell
Cell: a = 16.566 Å, b = 6.773 Å, c = 14.343 Å
Te ×2 at 0.0000 0.7825 0.3943; neighbours 6 I at 2.75–3.26 Å
Te ×4 at 0.3578 0.2332 0.1633; neighbours 6 I at 2.75–3.23 Å
Te ×2 at 0.0000 0.7545 0.9318; neighbours 6 I at 2.76–3.22 Å
I ×4 at 0.6236 0.9875 0.8269; neighbours 1 Te at 2.75 Å
I ×2 at 0.5000 0.5040 0.2488; neighbours 3 Te at 3.16–3.23 Å
I ×2 at 0.5000 0.9641 0.0800; neighbours 3 Te at 3.17–3.21 Å
I ×4 at 0.1330 0.0247 0.8291; neighbours 2 Te at 2.95–3.22 Å
I ×2 at 0.5000 0.4806 0.7473; neighbours 1 Te at 2.76 Å
I ×4 at 0.7438 0.5274 0.7473; neighbours 1 Te at 2.76 Å
I ×4 at 0.1250 0.5278 0.0014; neighbours 1 Te at 2.76 Å
I ×4 at 0.8651 0.5101 0.4978; neighbours 2 Te at 2.94–3.26 Å
I ×4 at 0.7539 0.9889 0.0807; neighbours 1 Te at 2.75 Å
I ×2 at 0.5000 0.9788 0.5777; neighbours 1 Te at 2.76 Å
Volume 201.2 Å³ per formula unit, formation energy -44 kJ/mol

### TeI4
Space group P2_1/c (No. 14), 80 atoms in the conventional cell
Cell: a = 11.050 Å, b = 13.416 Å, c = 21.911 Å, β = 98.27 °
Te ×4 at 0.2621 0.3683 0.8318; neighbours 6 I at 2.76–3.21 Å
Te ×4 at 0.4553 0.8597 0.8106; neighbours 6 I at 2.74–3.22 Å
Te ×4 at 0.6735 0.3522 0.8947; neighbours 6 I at 2.73–3.28 Å
Te ×4 at 0.8650 0.6300 0.3743; neighbours 6 I at 2.77–3.21 Å
I ×4 at 0.4818 0.2288 0.8024; neighbours 3 Te at 3.18–3.20 Å
I ×4 at 0.9009 0.7620 0.2562; neighbours 2 Te at 3.00–3.21 Å
I ×4 at 0.4358 0.4909 0.9106; neighbours 2 Te at 2.90–3.28 Å
I ×4 at 0.0499 0.5049 0.3481; neighbours 1 Te at 2.77 Å
I ×4 at 0.9849 0.2361 0.5546; neighbours 1 Te at 2.77 Å
I ×4 at 0.2654 0.7344 0.8252; neighbours 1 Te at 2.74 Å
I ×4 at 0.4265 0.5173 0.4098; neighbours 1 Te at 2.78 Å
I ×4 at 0.7012 0.0103 0.2742; neighbours 2 Te at 2.92–3.27 Å
I ×4 at 0.1804 0.9875 0.5327; neighbours 1 Te at 2.77 Å
I ×4 at 0.0737 0.0013 0.3451; neighbours 1 Te at 2.77 Å
I ×4 at 0.6343 0.7303 0.8884; neighbours 2 Te at 2.98–3.21 Å
I ×4 at 0.1893 0.4802 0.5264; neighbours 1 Te at 2.77 Å
I ×4 at 0.3841 0.7358 0.5105; neighbours 1 Te at 2.75 Å
I ×4 at 0.3212 0.0014 0.2166; neighbours 3 Te at 3.16–3.22 Å
I ×4 at 0.7726 0.7423 0.5727; neighbours 1 Te at 2.76 Å
I ×4 at 0.1386 0.7355 0.6321; neighbours 1 Te at 2.73 Å
Volume 200.9 Å³ per formula unit, formation energy -45 kJ/mol

### ThTe2I2
Space group C2/m (No. 12), 20 atoms in the conventional cell
Cell: a = 7.600 Å, b = 14.283 Å, c = 7.685 Å, β = 111.28 °
Th ×4 at 0.5000 0.6412 0.0000; neighbours 4 I at 3.13–3.21 Å, 4 Te at 3.18 Å
Te ×4 at 0.8650 0.0000 0.6541; neighbours 1 Te at 2.73 Å, 2 Th at 3.19 Å
Te ×4 at 0.8475 0.5000 0.1252; neighbours 1 Te at 2.73 Å, 2 Th at 3.18 Å
I ×8 at 0.2704 0.7077 0.2552; neighbours 2 Th at 3.13–3.21 Å
Volume 194.3 Å³ per formula unit, formation energy -560 kJ/mol

### ThI4
Space group P2_1/c (No. 14), 20 atoms in the conventional cell
Cell: a = 7.718 Å, b = 8.052 Å, c = 14.216 Å, β = 113.56 °
Th ×4 at 0.5065 0.4845 0.1836; neighbours 8 I at 3.13–3.27 Å
I ×4 at 0.6464 0.1341 0.1494; neighbours 2 Th at 3.13–3.27 Å
I ×4 at 0.7490 0.9098 0.5580; neighbours 2 Th at 3.18–3.26 Å
I ×4 at 0.1804 0.2532 0.6810; neighbours 2 Th at 3.15–3.21 Å
I ×4 at 0.2691 0.6928 0.5981; neighbours 2 Th at 3.13–3.22 Å
Volume 202.5 Å³ per formula unit, formation energy -670 kJ/mol

### ThI2
Space group P6_3/mmc (No. 194), 12 atoms in the conventional cell
Cell: a = 3.907 Å, c = 32.026 Å
Th ×2 at 0.6667 0.3333 0.7500; neighbours 6 I at 3.19 Å
Th ×2 at 0.0000 0.0000 0.5000; neighbours 6 I at 3.21 Å
I ×4 at 0.3333 0.6667 0.4288; neighbours 3 Th at 3.21 Å
I ×4 at 0.0000 0.0000 0.1795; neighbours 3 Th at 3.19 Å
Volume 105.8 Å³ per formula unit, formation energy -362 kJ/mol

### TiI3
Space group P-62m (No. 189), 8 atoms in the conventional cell
Cell: a = 7.055 Å, c = 6.430 Å
Ti ×2 at 0.0000 0.0000 0.7736; neighbours 6 I at 2.74–2.83 Å
I ×3 at 0.3282 0.0000 0.0000; neighbours 2 Ti at 2.74 Å
I ×3 at 0.3138 0.3138 0.5000; neighbours 2 Ti at 2.83 Å
Volume 138.6 Å³ per formula unit, formation energy -360 kJ/mol
Same arrangement of atoms: HfI3, ZrCl3, ZrI3, ZrBr3

---

Crystal structures (±0.03 eV/atom)

### TiI
Space group P6_3mc (No. 186), 4 atoms in the conventional cell
Cell: a = 3.520 Å, c = 9.273 Å
Ti ×2 at 0.3333 0.6667 0.3368; neighbours 4 I at 2.76 Å
I ×2 at 0.3333 0.6667 0.0382; neighbours 4 Ti at 2.76 Å
Volume 49.8 Å³ per formula unit, formation energy -0.003 eV/atom
Same arrangement of atoms: GdCl

### TiI4
Space group C2/c (No. 15), 20 atoms in the conventional cell
Cell: a = 13.123 Å, b = 8.013 Å, c = 6.813 Å, β = 90.67 °
Ti ×4 at 0.0000 0.3386 0.2500; neighbours 6 I at 2.57–2.93 Å
I ×8 at 0.1173 0.6135 0.4226; neighbours 2 Ti at 2.75–2.93 Å
I ×8 at 0.8729 0.1292 0.0992; neighbours 1 Ti at 2.57 Å
Volume 179.1 Å³ per formula unit, formation energy -0.804 eV/atom